Crystal structures of MgNi2Bi2O6 (computed, machine-learned potential, ±7 meV/atom)

A) R3, 145.0 Å³ per formula unit, relative energy 125 meV/atom; a = 5.745 Å, c = 15.222 Å
   Mg: 3 O at 1.92 Å
   Ni: 3 to 6 O at 1.87–2.10 Å
   Bi: 6 O at 2.20–2.56 Å
   O: 0 to 1 Mg at 1.92 Å, 1 to 2 Ni at 1.87–2.10 Å, 2 Bi at 2.20–2.56 Å
B) P1, 150.1 Å³ per formula unit, relative energy 0 meV/atom; a = 5.483 Å, b = 5.655 Å, c = 6.103 Å, α = 79.7 °, β = 64.8 °, γ = 61.4 °
   Mg: 5 O at 1.98–2.11 Å
   Ni: 4 to 5 O at 1.93–2.05 Å
   Bi: 4 to 5 O at 2.10–2.79 Å
   O: 1 to 2 Ni at 1.93–2.05 Å, 0 to 1 Mg at 1.98–2.11 Å, 1 to 2 Bi at 2.10–2.79 Å
C) P1, 144.4 Å³ per formula unit, relative energy 55 meV/atom; a = 5.431 Å, b = 5.465 Å, c = 6.202 Å, α = 66.6 °, β = 67.6 °, γ = 61.6 °
   Mg: 6 O at 1.99–2.40 Å
   Ni: 4 to 5 O at 1.97–2.17 Å
   Bi: 6 O at 2.10–2.83 Å
   O: 1 to 2 Ni at 1.97–2.17 Å, 2 Bi at 2.10–2.83 Å, 1 Mg at 1.99–2.40 Å